Relaxed crystal structures (calculated, ±0.05 eV per atom)

Ba2Cu2Pb2TaClO8
Space group P4/mmm (No. 123), 16 atoms in the conventional cell
Cell: a = 3.952 Å, c = 15.363 Å
Ba ×2 at 0.0000 0.0000 0.3481; neighbours 12 O at 2.82–3.06 Å
Ta ×1 at 0.5000 0.5000 0.5000; neighbours 6 O at 1.96–1.98 Å
Cu ×2 at 0.5000 0.5000 0.2203; neighbours 5 O at 1.98–2.34 Å
Pb ×2 at 0.0000 0.0000 0.1174; neighbours 4 O at 2.43 Å, 4 Cl at 3.33 Å
Cl ×1 at 0.5000 0.5000 0.0000; neighbours 8 Pb at 3.33 Å
O ×2 at 0.5000 0.5000 0.3727; neighbours 1 Ta at 1.96 Å, 1 Cu at 2.34 Å, 4 Ba at 2.82 Å
O ×4 at 0.5000 0.0000 0.2098; neighbours 2 Cu at 1.98 Å, 2 Pb at 2.43 Å, 2 Ba at 2.90 Å
O ×2 at 0.5000 0.0000 0.5000; neighbours 2 Ta at 1.98 Å, 4 Ba at 3.06 Å
Volume 240.0 Å³ per formula unit, formation energy -34.00 eV per formula unit

Rh2ZnIn
Space group Fm-3m (No. 225), 16 atoms in the conventional cell
Cell: a = 6.159 Å
Zn ×4 at 0.5000 0.5000 0.0000; neighbours 8 Rh at 2.67 Å, 6 In at 3.08 Å
In ×4 at 0.0000 0.0000 0.5000; neighbours 8 Rh at 2.67 Å, 6 Zn at 3.08 Å
Rh ×8 at 0.7500 0.7500 0.2500; neighbours 4 In at 2.67 Å, 4 Zn at 2.67 Å, 6 Rh at 3.08 Å
Volume 58.4 Å³ per formula unit, formation energy -2.17 eV per formula unit